Crystal structures (calculated, machine-learned potential, ±0.05 eV/atom)

### La3Nb
Space group I4/mmm (No. 139), 8 atoms in the conventional cell
Cell: a = 4.964 Å, c = 9.661 Å
La ×4 at 0.5000 0.0000 0.7500
La ×2 at 0.5000 0.5000 0.0000
Nb ×2 at 0.5000 0.5000 0.5000
Volume 119.0 Å³ per formula unit, formation energy 0.410 eV/atom

---

### La3NbO7
Space group Cmcm (No. 63), 44 atoms in the conventional cell
Cell: a = 11.143 Å, b = 7.517 Å, c = 7.749 Å
La ×8 at 0.7248 0.8024 0.2500
La ×4 at 0.5000 0.5000 0.5000
Nb ×4 at 0.5000 0.0000 0.0000
O ×4 at 0.5000 0.9322 0.2500
O ×8 at 0.8699 0.0262 0.2500
O ×16 at 0.6245 0.1850 0.0353
Volume 162.3 Å³ per formula unit, formation energy -3.589 eV/atom

---

### LaNbO4
Space group C2/c (No. 15), 24 atoms in the conventional cell
Cell: a = 7.263 Å, b = 11.434 Å, c = 5.160 Å, β = 130.14 °
La ×4 at 0.5000 0.8697 0.7500
Nb ×4 at 0.0000 0.8999 0.7500
O ×8 at 0.2345 0.9681 0.1922
O ×8 at 0.1475 0.7960 0.6605
Volume 81.9 Å³ per formula unit, formation energy -3.416 eV/atom

---

### La3NbO7
Space group Pnma (No. 62), 44 atoms in the conventional cell
Cell: a = 7.722 Å, b = 11.123 Å, c = 7.639 Å
La ×8 at 0.2511 0.9752 0.0506
La ×4 at 0.9924 0.2500 0.2803
Nb ×4 at 0.4940 0.2500 0.7477
O ×8 at 0.7465 0.1189 0.2249
O ×8 at 0.9655 0.1287 0.5540
O ×8 at 0.5411 0.1191 0.5884
O ×4 at 0.7465 0.7500 0.3224
Volume 164.0 Å³ per formula unit, formation energy -3.591 eV/atom

---

### LaNb7O12
Space group P2_1/c (No. 14), 80 atoms in the conventional cell
Cell: a = 10.746 Å, b = 9.156 Å, c = 10.291 Å, β = 104.33 °
La ×4 at 0.1681 0.4847 0.9482
Nb ×4 at 0.0813 0.1197 0.8154
Nb ×4 at 0.2197 0.1171 0.0917
Nb ×4 at 0.3450 0.1262 0.8826
Nb ×4 at 0.9124 0.1341 0.0312
Nb ×4 at 0.3510 0.8725 0.0392
Nb ×4 at 0.7826 0.1240 0.2319
Nb ×4 at 0.5003 0.1140 0.6614
O ×4 at 0.7807 0.2287 0.4202
O ×4 at 0.3494 0.2655 0.0450
O ×4 at 0.9133 0.2710 0.1864
O ×4 at 0.2090 0.2298 0.2791
O ×4 at 0.0757 0.2523 0.9809
O ×4 at 0.3632 0.7401 0.8798
O ×4 at 0.4960 0.2354 0.8145
O ×2 at 0.5000 0.0000 0.5000
O ×4 at 0.9309 0.0006 0.8619
O ×2 at 0.5000 0.0000 0.0000
O ×4 at 0.3498 0.0088 0.7066
O ×4 at 0.6395 0.0055 0.7837
O ×4 at 0.0707 0.9975 0.6440
Volume 245.2 Å³ per formula unit, formation energy -2.772 eV/atom

---

### LaNbP2SO12
Space group Cc (No. 9), 68 atoms in the conventional cell
Cell: a = 15.560 Å, b = 8.950 Å, c = 9.263 Å, β = 125.02 °
La ×4 at 0.8762 0.7515 0.8820
Nb ×4 at 0.6023 0.7612 0.0566
P ×4 at 0.5259 0.9766 0.2508
P ×4 at 0.8514 0.8447 0.2468
S ×4 at 0.6221 0.4320 0.2569
O ×4 at 0.4452 0.0612 0.0924
O ×4 at 0.5522 0.3389 0.1065
O ×4 at 0.3547 0.3487 0.0897
O ×4 at 0.0999 0.4115 0.9068
O ×4 at 0.9504 0.2408 0.9020
O ×4 at 0.1055 0.0900 0.8986
O ×4 at 0.9859 0.6405 0.8124
O ×4 at 0.8442 0.0046 0.8084
O ×4 at 0.7303 0.5967 0.8228
O ×4 at 0.6015 0.8987 0.2106
O ×4 at 0.5990 0.5927 0.2060
O ×4 at 0.7534 0.7495 0.2008
Volume 264.1 Å³ per formula unit, formation energy -2.579 eV/atom